LiMg14CoO16 polymorphs (computed, ±20 kJ/mol)

1) P4/mmm, 289.3 Å³ per formula unit, energy above the lowest 35.8 kJ/mol
   Li: 6 O at 2.08–2.18 Å
   Mg: 6 O at 1.99–2.22 Å
   Co: 6 O at 1.95–2.08 Å
   O: 0 to 2 Co at 1.95–2.08 Å, 4 to 6 Mg at 1.99–2.22 Å, 0 to 2 Li at 2.08–2.18 Å
2) Pmmm, 289.1 Å³ per formula unit, energy above the lowest 0.0 kJ/mol
   Li: 6 O at 2.08–2.26 Å
   Mg: 6 O at 2.03–2.19 Å
   Co: 6 O at 1.91–2.08 Å
   O: 0 to 2 Co at 1.91–2.08 Å, 4 to 6 Mg at 2.03–2.19 Å, 0 to 2 Li at 2.08–2.26 Å

---

MgE4Co (F-43m), E = La, Pr, Nd, Tb, Dy, Ho, Er and Tm (±0.05 eV/atom)

compound  a (Å)   formation energy from the elements (eV/atom)
MgLa4Co   14.236  -0.083
MgPr4Co   13.877  -0.111
MgNd4Co   13.808  -0.113
MgTb4Co   13.548  -0.134
MgDy4Co   13.469  -0.143
MgHo4Co   13.420  -0.147
MgEr4Co   13.380  -0.147
MgTm4Co   13.346  -0.144

---

Crystal structures (±1.2 kcal/mol per atom)

MgCoO2
Space group P2_1/m (No. 11), 16 atoms in the conventional cell
Cell: a = 7.298 Å, b = 2.977 Å, c = 7.299 Å, β = 109.46 °
Mg ×2 at 0.3121 0.2500 0.4346; neighbours 6 O at 2.08–2.10 Å
Mg ×2 at 0.4386 0.7500 0.8112; neighbours 6 O at 2.09 Å
Co ×2 at 0.9359 0.7500 0.3141; neighbours 6 O at 2.12 Å
Co ×2 at 0.1881 0.7500 0.0598; neighbours 6 O at 2.11–2.13 Å
O ×2 at 0.9358 0.7500 0.8107; neighbours 1 Mg at 2.08 Å, 5 Co at 2.11 Å
O ×2 at 0.6824 0.7500 0.0636; neighbours 3 Mg at 2.09 Å, 3 Co at 2.12 Å
O ×2 at 0.8075 0.2500 0.4385; neighbours 3 Mg at 2.09 Å, 3 Co at 2.12 Å
O ×2 at 0.4396 0.7500 0.3145; neighbours 5 Mg at 2.10 Å, 1 Co at 2.13 Å
Volume 37.4 Å³ per formula unit, formation energy -200 kcal/mol

Ce2Ni2Sn
Space group Immm (No. 71), 10 atoms in the conventional cell
Cell: a = 4.331 Å, b = 5.752 Å, c = 8.501 Å
Ce ×4 at 0.5000 0.5000 0.2026; neighbours 6 Ni at 3.02 Å, 4 Sn at 3.33–3.35 Å, 8 Ce at 3.45–5.06 Å
Ni ×4 at 0.0000 0.2859 0.0000; neighbours 1 Ni at 2.46 Å, 2 Sn at 2.72 Å, 6 Ce at 3.02 Å
Sn ×2 at 0.0000 0.5000 0.5000; neighbours 4 Ni at 2.72 Å, 8 Ce at 3.33–3.35 Å
Volume 105.9 Å³ per formula unit, formation energy -73 kcal/mol